## Lowest-energy products of mixtures of solids, 0 K (calculated)

Zr3N4 + Gd ⟶ GdN + 3 ZrN   -70 ± 15 kcal/mol
Rh2Se3 + 3 Sr ⟶ 2 Rh + 3 SrSe   -271 ± 7 kcal/mol
SnBr4 + IrBr3: no products of lower energy found
WS2 + Co2S3: no products of lower energy found
CeF3 + Nb: no products of lower energy found
Bi2Se3 + 2 Sc ⟶ 2 Bi + Sc2Se3   -192 ± 6 kcal/mol

YF3 + VF5: no products of lower energy found

2 ErF3 + 3 Ca = 2 Er + 3 CaF2
Formation energies (kcal/mol): ErF3 -408.0; Ca 0.0; Er 0.0; CaF2 -294.6.
ΔE = 2×(0.0) + 3×(-294.6) − 2×(-408.0) − 3×(0.0) ≈ -68 ± 5 kcal/mol

As2O3 + SiO2: no products of lower energy found
EuTe + Pd: no products of lower energy found